# Relaxed crystal structure (calculated, ±3 kJ/mol per atom)

ScAlO3
Space group Pnma (No. 62), 20 atoms in the conventional cell
Cell: a = 5.217 Å, b = 7.167 Å, c = 4.916 Å
Sc ×4 at 0.4289 0.7500 0.4788; neighbours 8 O at 2.06–2.54 Å
Al ×4 at 0.0000 0.0000 0.5000; neighbours 6 O at 1.88–1.90 Å
O ×8 at 0.1942 0.9387 0.1907; neighbours 2 Al at 1.88–1.90 Å, 3 Sc at 2.11–2.54 Å
O ×4 at 0.4552 0.2500 0.1202; neighbours 2 Al at 1.90 Å, 2 Sc at 2.06–2.12 Å
Volume 46.0 Å³ per formula unit, formation energy -1794 kJ/mol